# Relaxed crystal structures (calculated, machine-learned potential, ±0.05 eV/atom)

Ca3Au14Bi
Space group P3m1 (No. 156), 18 atoms in the conventional cell
Cell: a = 5.482 Å, c = 13.495 Å
Ca ×1 at 0.0000 0.0000 0.6685; neighbours 16 Au at 3.18–3.35 Å
Ca ×1 at 0.6667 0.3333 0.9922; neighbours 15 Au at 3.15–3.33 Å, 1 Bi at 3.45 Å
Ca ×1 at 0.3333 0.6667 0.3426; neighbours 13 Au at 3.19–3.41 Å, 3 Bi at 3.41 Å
Bi ×1 at 0.6667 0.3333 0.2477; neighbours 12 Au at 3.22–3.33 Å, 4 Ca at 3.41–3.45 Å
Au ×1 at 0.3333 0.6667 0.5864; neighbours 12 Au at 3.17–3.21 Å, 4 Ca at 3.29–3.35 Å
Au ×1 at 0.0000 0.0000 0.9167; neighbours 12 Au at 3.16–3.23 Å, 4 Ca at 3.33–3.35 Å
Au ×3 at 0.1658 0.8342 0.1193; neighbours 7 Au at 2.73–3.16 Å, 3 Ca at 3.23–3.41 Å, 2 Bi at 3.24 Å
Au ×3 at 0.8342 0.1658 0.4642; neighbours 8 Au at 2.71–3.20 Å, 3 Ca at 3.18–3.19 Å, 1 Bi at 3.33 Å
Au ×3 at 0.4993 0.5007 0.7905; neighbours 9 Au at 2.72–3.23 Å, 3 Ca at 3.15–3.20 Å
Au ×1 at 0.0000 0.0000 0.2928; neighbours 6 Au at 2.80–2.82 Å, 3 Bi at 3.22 Å, 3 Ca at 3.24 Å
Au ×1 at 0.6667 0.3333 0.6268; neighbours 9 Au at 2.71–3.21 Å, 3 Ca at 3.21 Å
Au ×1 at 0.3333 0.6667 0.9546; neighbours 9 Au at 2.72–3.21 Å, 3 Ca at 3.21 Å
Volume 351.2 Å³ per formula unit, formation energy -0.344 eV/atom

Ca2AuBi
Space group Fm-3m (No. 225), 16 atoms in the conventional cell
Cell: a = 7.528 Å
Ca ×8 at 0.7500 0.2500 0.7500; neighbours 4 Au at 3.26 Å, 4 Bi at 3.26 Å, 6 Ca at 3.76 Å
Bi ×4 at 0.5000 0.5000 0.5000; neighbours 8 Ca at 3.26 Å
Au ×4 at 0.0000 0.0000 0.0000; neighbours 8 Ca at 3.26 Å
Volume 106.7 Å³ per formula unit, formation energy -0.816 eV/atom
Same arrangement of atoms: Sr2HgSn, Er2AgAu, Ba2ZnPb, Ac2HgSi

CaAu4Bi
Space group F-43m (No. 216), 24 atoms in the conventional cell
Cell: a = 7.899 Å
Ca ×4 at 0.7500 0.2500 0.2500; neighbours 12 Au at 3.27 Å, 4 Bi at 3.42 Å
Bi ×4 at 0.0000 0.0000 0.5000; neighbours 12 Au at 3.28 Å, 4 Ca at 3.42 Å
Au ×16 at 0.1246 0.1246 0.1246; neighbours 6 Au at 2.78–2.80 Å, 3 Ca at 3.27 Å, 3 Bi at 3.28 Å
Volume 123.2 Å³ per formula unit, formation energy -0.361 eV/atom
Same arrangement of atoms: LaEuAl4, MgCu4In, GdPdCu4, YbScAl4

Ca2Au10Bi3
Space group R3m (No. 160), 90 atoms in the conventional cell
Cell: a = 5.589 Å, c = 68.523 Å
Ca ×3 at 0.0000 0.0000 0.9497; neighbours 12 Au at 3.27 Å, 4 Bi at 3.42–3.47 Å
Ca ×3 at 0.6667 0.3333 0.8831; neighbours 12 Au at 3.26–3.28 Å, 4 Bi at 3.42 Å
Ca ×3 at 0.3333 0.6667 0.8167; neighbours 12 Au at 3.27 Å, 4 Bi at 3.41 Å
Ca ×3 at 0.0000 0.0000 0.7504; neighbours 12 Au at 3.26–3.28 Å, 4 Bi at 3.42–3.44 Å
Bi ×3 at 0.6667 0.3333 0.7331; neighbours 12 Au at 3.25–3.29 Å, 3 Ca at 3.44 Å, 1 Bi at 3.45 Å
Bi ×3 at 0.0000 0.0000 0.8003; neighbours 12 Au at 3.26–3.29 Å, 4 Ca at 3.42 Å
Bi ×3 at 0.3333 0.6667 0.8665; neighbours 12 Au at 3.27 Å, 4 Ca at 3.41 Å
Bi ×3 at 0.3333 0.6667 0.6671; neighbours 12 Au at 3.27–3.31 Å, 3 Bi at 3.40 Å, 1 Ca at 3.47 Å
Bi ×3 at 0.6667 0.3333 0.9330; neighbours 12 Au at 3.27 Å, 4 Ca at 3.42 Å
Bi ×3 at 0.6667 0.3333 0.6827; neighbours 12 Au at 3.26–3.32 Å, 4 Bi at 3.40–3.45 Å
Au ×9 at 0.5002 0.4998 0.9747; neighbours 6 Au at 2.78–2.82 Å, 4 Bi at 3.26–3.31 Å, 2 Ca at 3.28 Å
Au ×9 at 0.1662 0.8338 0.9082; neighbours 6 Au at 2.79–2.80 Å, 3 Bi at 3.27 Å, 3 Ca at 3.27 Å
Au ×9 at 0.8328 0.1672 0.8416; neighbours 6 Au at 2.79–2.80 Å, 3 Bi at 3.26 Å, 3 Ca at 3.26 Å
Au ×9 at 0.4998 0.5002 0.7750; neighbours 6 Au at 2.78–2.80 Å, 3 Ca at 3.26–3.28 Å, 3 Bi at 3.29 Å
Au ×9 at 0.1658 0.8342 0.7088; neighbours 6 Au at 2.78–2.81 Å, 5 Bi at 3.25–3.32 Å, 1 Ca at 3.27 Å
Au ×3 at 0.3333 0.6667 0.9416; neighbours 6 Au at 2.78–2.80 Å, 3 Ca at 3.27 Å, 3 Bi at 3.28 Å
Au ×3 at 0.0000 0.0000 0.8750; neighbours 6 Au at 2.79–2.80 Å, 3 Ca at 3.27 Å, 3 Bi at 3.28 Å
Au ×3 at 0.6667 0.3333 0.8084; neighbours 6 Au at 2.79–2.80 Å, 3 Bi at 3.27 Å, 3 Ca at 3.28 Å
Au ×3 at 0.3333 0.6667 0.7419; neighbours 6 Au at 2.78 Å, 3 Ca at 3.28 Å, 3 Bi at 3.28 Å
Au ×3 at 0.0000 0.0000 0.6751; neighbours 6 Au at 2.81 Å, 6 Bi at 3.27 Å
Volume 309.0 Å³ per formula unit, formation energy -0.274 eV/atom

Ce3Au3Bi4
Space group I-43d (No. 220), 40 atoms in the conventional cell
Cell: a = 10.193 Å
Ce ×12 at 0.3750 0.0000 0.2500; neighbours 4 Au at 3.12 Å, 8 Bi at 3.48–3.58 Å, 8 Ce at 4.77 Å
Bi ×16 at 0.6624 0.1624 0.3376; neighbours 3 Au at 2.87 Å, 6 Ce at 3.48–3.58 Å
Au ×12 at 0.8750 0.0000 0.2500; neighbours 4 Bi at 2.87 Å, 4 Ce at 3.12 Å
Volume 264.8 Å³ per formula unit, formation energy -0.867 eV/atom
Same arrangement of atoms: U3Co3Sb4, Nd3Au3Bi4, U3Au3Sn4, Lu3Au3Sb4

CeAuBi2
Space group P4/nmm (No. 129), 8 atoms in the conventional cell, origin choice 2
Cell: a = 4.601 Å, c = 9.964 Å
Ce ×2 at 0.7500 0.7500 0.2391; neighbours 9 Bi at 3.30–4.23 Å, 4 Au at 3.31 Å, 4 Ce at 4.60 Å
Bi ×2 at 0.2500 0.2500 0.1850; neighbours 4 Au at 2.95 Å, 5 Ce at 3.30–4.23 Å
Bi ×2 at 0.2500 0.7500 0.5000; neighbours 4 Bi at 3.25 Å, 4 Ce at 3.47 Å
Au ×2 at 0.2500 0.7500 0.0000; neighbours 4 Bi at 2.95 Å, 4 Au at 3.25 Å, 4 Ce at 3.31 Å
Volume 105.4 Å³ per formula unit, formation energy -0.711 eV/atom
Same arrangement of atoms: PrAuBi2, NdPdSb2, SmAuBi2, DyCuSb2

CeAu2Bi
Space group Fm-3m (No. 225), 16 atoms in the conventional cell
Cell: a = 7.210 Å
Ce ×4 at 0.5000 0.5000 0.5000; neighbours 8 Au at 3.12 Å, 6 Bi at 3.60 Å, 12 Ce at 5.10 Å
Bi ×4 at 0.0000 0.0000 0.0000; neighbours 8 Au at 3.12 Å, 6 Ce at 3.60 Å
Au ×8 at 0.7500 0.2500 0.7500; neighbours 4 Bi at 3.12 Å, 4 Ce at 3.12 Å
Volume 93.7 Å³ per formula unit, formation energy -0.601 eV/atom
Same arrangement of atoms: LaYPd2

Rb2BiAuCl6
Space group Fm-3m (No. 225), 40 atoms in the conventional cell
Cell: a = 10.622 Å
Rb ×8 at 0.2500 0.2500 0.2500; neighbours 12 Cl at 3.76 Å
Bi ×4 at 0.0000 0.0000 0.5000; neighbours 6 Cl at 2.68 Å
Au ×4 at 0.0000 0.0000 0.0000; neighbours 6 Cl at 2.63 Å
Cl ×24 at 0.7523 0.0000 0.0000; neighbours 1 Au at 2.63 Å, 1 Bi at 2.68 Å, 4 Rb at 3.76 Å
Volume 299.6 Å³ per formula unit, formation energy -1.296 eV/atom
Same arrangement of atoms: Cs2AgTaBr6, K2NaMoCl6, Cs2HgBiI6, K2CuSbI6